## Crystal structure (calculated, ±0.7 kcal/mol per atom)

Na3Eu2Si2Te6
Space group C2/m (No. 12), 26 atoms in the conventional cell
Cell: a = 7.712 Å, b = 13.325 Å, c = 8.303 Å, β = 108.08 °
Na ×4 at 0.5000 0.1708 0.5000; neighbours 6 Te at 3.21–3.31 Å
Na ×2 at 0.0000 0.0000 0.5000; neighbours 6 Te at 3.20–3.36 Å
Eu ×4 at 0.5000 0.3339 0.0000; neighbours 6 Te at 3.28 Å, 3 Eu at 4.43–4.46 Å
Si ×4 at 0.4506 0.0000 0.8498; neighbours 1 Si at 2.37 Å, 3 Te at 2.55 Å
Te ×8 at 0.2593 0.8415 0.7528; neighbours 1 Si at 2.56 Å, 3 Na at 3.20–3.31 Å, 2 Eu at 3.28 Å
Te ×4 at 0.7335 0.0000 0.7522; neighbours 1 Si at 2.55 Å, 3 Na at 3.24–3.36 Å, 2 Eu at 3.28 Å
Volume 405.6 Å³ per formula unit, formation energy -295 kcal/mol